## Relaxed crystal structures (calculated, machine-learned potential, ±0.05 eV/atom)

KNdHf2O6
Space group Fm-3m (No. 225), 40 atoms in the conventional cell
Cell: a = 8.174 Å
K ×4; neighbours 12 O at 2.89 Å
Nd ×4; neighbours 12 O at 2.89 Å
Hf ×8; neighbours 6 O at 2.04 Å
O ×24; neighbours 2 Hf at 2.04 Å, 2 K at 2.89 Å, 2 Nd at 2.89 Å
Volume 136.5 Å³ per formula unit, formation energy -3.427 eV/atom
Same arrangement of atoms: KPrNb2O6, BaSrSn2O6, KNaMg2F6, NaLaHf2O6

KNdHf4O12
Space group Cm (No. 8), 36 atoms in the conventional cell
Cell: a = 7.950 Å, b = 8.329 Å, c = 8.109 Å, β = 92.40 °
K ×2; neighbours 12 O at 2.58–3.48 Å
Nd ×2; neighbours 12 O at 2.47–3.34 Å
Hf ×4; neighbours 6 O at 1.99–2.23 Å
Hf ×4; neighbours 6 O at 1.99–2.22 Å
O ×4; neighbours 2 Hf at 2.03 Å, 1 Nd at 2.55 Å, 1 K at 3.12 Å
O ×4; neighbours 2 Hf at 2.06 Å, 1 Nd at 2.50 Å, 1 K at 3.48 Å
O ×2; neighbours 2 Hf at 2.23 Å, 1 Nd at 2.64 Å, 1 K at 2.72 Å
O ×2; neighbours 2 Hf at 1.99 Å, 1 Nd at 2.53 Å, 1 K at 3.18 Å
O ×2; neighbours 2 Hf at 2.02 Å, 1 Nd at 2.53 Å, 1 K at 3.25 Å
O ×2; neighbours 2 Hf at 2.22 Å, 1 K at 2.58 Å, 1 Nd at 3.34 Å
O ×4; neighbours 2 Hf at 2.14–2.18 Å, 2 Nd at 2.47–3.32 Å
O ×4; neighbours 2 Hf at 1.99 Å, 2 K at 2.79–2.97 Å
Volume 268.2 Å³ per formula unit, formation energy -2.898 eV/atom

KHfNi
Space group I4mm (No. 107), 6 atoms in the conventional cell
Cell: a = 3.253 Å, c = 14.345 Å
K ×2; neighbours 8 K at 3.25–4.60 Å, 4 Ni at 3.45 Å, 5 Hf at 3.71–4.16 Å
Hf ×2; neighbours 4 Ni at 2.57 Å, 4 Hf at 3.25 Å, 5 K at 3.71–4.16 Å
Ni ×2; neighbours 4 Hf at 2.57 Å, 4 K at 3.45 Å
Volume 75.9 Å³ per formula unit, formation energy 0.369 eV/atom

K2HfO6
Space group P-1 (No. 2), 36 atoms in the conventional cell
Cell: a = 5.804 Å, b = 9.004 Å, c = 11.362 Å, α = 111.11 °, β = 90.37 °, γ = 90.10 °
K ×2; neighbours 12 O at 2.66–3.42 Å
K ×2; neighbours 11 O at 2.70–3.55 Å
K ×2; neighbours 11 O at 2.61–3.19 Å
K ×2; neighbours 12 O at 2.64–3.32 Å
Hf ×1; neighbours 6 O at 2.06–2.18 Å
Hf ×1; neighbours 6 O at 2.04–2.25 Å
Hf ×2; neighbours 6 O at 2.04–2.30 Å
O ×2; neighbours 2 O at 1.29–1.41 Å, 4 K at 2.79–3.42 Å
O ×2; neighbours 1 O at 1.33 Å, 4 K at 2.69–3.55 Å
O ×2; neighbours 1 O at 1.33 Å, 3 K at 2.69–2.91 Å
O ×2; neighbours 1 O at 1.29 Å, 3 K at 2.71–3.06 Å
O ×2; neighbours 2 Hf at 2.07–2.09 Å, 4 K at 2.80–2.92 Å
O ×2; neighbours 2 Hf at 2.04–2.06 Å, 4 K at 2.77–2.95 Å
O ×2; neighbours 2 Hf at 2.06 Å, 4 K at 2.64–3.18 Å
O ×2; neighbours 2 Hf at 2.04–2.09 Å, 4 K at 2.83–3.10 Å
O ×2; neighbours 1 O at 1.41 Å, 1 Hf at 2.18 Å, 4 K at 2.61–3.32 Å
O ×2; neighbours 1 O at 1.33 Å, 1 Hf at 2.25 Å, 4 K at 2.64–3.19 Å
O ×2; neighbours 1 Hf at 2.09 Å, 4 K at 2.85–2.97 Å
O ×2; neighbours 1 O at 1.33 Å, 1 Hf at 2.30 Å, 4 K at 2.70–3.14 Å
Volume 138.5 Å³ per formula unit, formation energy -1.728 eV/atom

KHfO3
Space group Pm-3m (No. 221), 5 atoms in the conventional cell
Cell: a = 4.150 Å
K ×1; neighbours 12 O at 2.93 Å
Hf ×1; neighbours 6 O at 2.07 Å
O ×3; neighbours 2 Hf at 2.07 Å, 4 K at 2.93 Å
Volume 71.5 Å³ per formula unit, formation energy -2.662 eV/atom
Same arrangement of atoms: AcMnO3, LaReN3, CsHgBr3, BaInO3

K2HfO3
Space group P6_3/mcm (No. 193), 24 atoms in the conventional cell
Cell: a = 5.812 Å, c = 12.266 Å
K ×6; neighbours 6 O at 2.55–2.84 Å
K ×2; neighbours 6 O at 2.59 Å
Hf ×4; neighbours 6 O at 2.13 Å
O ×12; neighbours 2 Hf at 2.13 Å, 4 K at 2.55–2.84 Å
Volume 89.7 Å³ per formula unit, formation energy -2.785 eV/atom
Same arrangement of atoms: K2PbO3

K2YHfP3O12
Space group P1 (No. 1), 152 atoms in the conventional cell
Cell: a = 10.256 Å, b = 10.261 Å, c = 20.609 Å, α = 89.91 °, β = 90.00 °, γ = 89.94 °
K: neighbours 8 to 13 O at 2.76–3.55 Å
Y: neighbours 6 O at 2.18–2.28 Å
Hf: neighbours 6 O at 2.01–2.11 Å
P: neighbours 4 O at 1.51–1.55 Å
O: neighbours 1 P at 1.51–1.55 Å, 0 to 1 Hf at 2.01–2.11 Å, 1 to 3 K at 2.76–3.55 Å, 0 to 1 Y at 2.18–2.28 Å
Volume 271.1 Å³ per formula unit, formation energy -3.099 eV/atom

KPrHf2O6
Space group Cm (No. 8), 20 atoms in the conventional cell
Cell: a = 8.084 Å, b = 8.036 Å, c = 5.755 Å, β = 134.17 °
K ×2; neighbours 12 O at 2.59–3.21 Å
Pr ×2; neighbours 10 O at 2.38–3.35 Å
Hf ×4; neighbours 6 O at 2.05–2.11 Å
O ×4; neighbours 2 Hf at 2.08 Å, 2 Pr at 2.46–3.24 Å, 2 K at 2.78–2.95 Å
O ×4; neighbours 2 Hf at 2.05–2.11 Å, 2 Pr at 2.44–3.35 Å, 2 K at 2.72–3.12 Å
O ×2; neighbours 2 Hf at 2.06 Å, 1 Pr at 2.49 Å, 2 K at 2.59–3.21 Å
O ×2; neighbours 2 Hf at 2.10 Å, 1 Pr at 2.38 Å, 2 K at 2.93–3.00 Å
Volume 134.1 Å³ per formula unit, formation energy -3.560 eV/atom